Relaxed crystal structures (calculated, from a machine-learned potential, ±5 kJ/mol per atom)

### K4CoMo4O15
Space group P-3 (No. 147), 48 atoms in the conventional cell
Cell: a = 10.255 Å, c = 8.078 Å
K ×6 at 0.0920 0.6970 0.1373
K ×1 at 0.0000 0.0000 0.0000
K ×1 at 0.0000 0.0000 0.5000
Co ×2 at 0.3333 0.6667 0.4704
Mo ×6 at 0.9866 0.3268 0.3639
Mo ×2 at 0.6667 0.3333 0.1451
O ×6 at 0.4789 0.8140 0.6549
O ×6 at 0.7304 0.9931 0.4400
O ×6 at 0.4906 0.6384 0.3382
O ×6 at 0.1744 0.5194 0.9475
O ×6 at 0.2169 0.0059 0.2093
Volume 367.8 Å³ per formula unit, formation energy -4873 kJ/mol

### CoB
Space group Pnma (No. 62), 8 atoms in the conventional cell
Cell: a = 5.189 Å, b = 3.047 Å, c = 3.918 Å
Co ×4 at 0.1766 0.7500 0.8733
B ×4 at 0.0317 0.7500 0.3777
Volume 15.5 Å³ per formula unit, formation energy -64 kJ/mol

### Li7CoMn4O12
Space group P-1 (No. 2), 24 atoms in the conventional cell
Cell: a = 4.950 Å, b = 5.016 Å, c = 8.584 Å, α = 73.20 °, β = 89.95 °, γ = 80.38 °
Li ×1 at 0.0000 0.0000 0.5000
Li ×2 at 0.7591 0.5030 0.5800
Li ×2 at 0.2452 0.5092 0.7424
Li ×2 at 0.2491 0.4975 0.0845
Mn ×2 at 0.5012 0.0009 0.6629
Mn ×2 at 0.0006 0.0008 0.8294
Co ×1 at 0.5000 0.0000 0.0000
O ×2 at 0.3948 0.7752 0.5382
O ×2 at 0.8603 0.7770 0.7144
O ×2 at 0.8585 0.7717 0.3609
O ×2 at 0.3596 0.7726 0.2176
O ×2 at 0.8937 0.7745 0.0376
O ×2 at 0.3621 0.7698 0.8591
Volume 200.9 Å³ per formula unit, formation energy -4890 kJ/mol

* * *

Relaxed crystal structure (±0.05 eV/atom)

### Zr9Pt11
Space group I4/m (No. 87), 40 atoms in the conventional cell
Cell: a = 10.351 Å, c = 6.760 Å
Zr ×8 at 0.7478 0.0832 0.5000; neighbours 9 Pt at 2.75–3.19 Å, 9 Zr at 3.25–4.36 Å
Zr ×8 at 0.3084 0.9049 0.0000; neighbours 8 Pt at 2.73–2.81 Å, 6 Zr at 3.25–3.72 Å
Zr ×2 at 0.5000 0.5000 0.5000; neighbours 10 Pt at 2.99–3.38 Å, 12 Zr at 3.34–4.36 Å
Pt ×16 at 0.7729 0.8852 0.2096; neighbours 7 Zr at 2.73–2.99 Å, 4 Pt at 2.83–3.29 Å
Pt ×4 at 0.5000 0.0000 0.2500; neighbours 8 Zr at 2.79–3.19 Å, 6 Pt at 3.08–3.38 Å
Pt ×2 at 0.0000 0.0000 0.5000; neighbours 6 Zr at 2.75–3.38 Å, 8 Pt at 3.29 Å
Volume 362.2 Å³ per formula unit, formation energy -0.999 eV/atom